Relaxed crystal structures (computed, ±0.03 eV/atom)

### Mg30TiNbO32
Space group P4/mmm (No. 123), 64 atoms in the conventional cell
Cell: a = 8.422 Å, c = 8.439 Å
Mg ×2 at 0.0000 0.5000 0.0000
Mg ×1 at 0.0000 0.0000 0.5000
Mg ×2 at 0.0000 0.5000 0.5000
Mg ×1 at 0.5000 0.5000 0.5000
Mg ×4 at 0.2498 0.2498 0.0000
Mg ×4 at 0.2498 0.2498 0.5000
Mg ×8 at 0.0000 0.2501 0.2516
Mg ×8 at 0.5000 0.2477 0.2526
Ti ×1 at 0.0000 0.0000 0.0000
Nb ×1 at 0.5000 0.5000 0.0000
O ×2 at 0.0000 0.0000 0.2597
O ×4 at 0.0000 0.5000 0.2522
O ×2 at 0.5000 0.5000 0.2617
O ×8 at 0.2502 0.2502 0.2495
O ×4 at 0.0000 0.2535 0.0000
O ×4 at 0.5000 0.2386 0.0000
O ×4 at 0.0000 0.2511 0.5000
O ×4 at 0.5000 0.2488 0.5000
Volume 598.6 Å³ per formula unit, formation energy -3.013 eV/atom
Same arrangement of atoms: LiMg30CrO32, SrMg30CrO32, BaMg30TiO32, Mg30CdSnO32

### MgNbV3O8
Space group Cm (No. 8), 26 atoms in the conventional cell
Cell: a = 12.391 Å, b = 3.933 Å, c = 6.587 Å, β = 106.81 °
Mg ×2 at 0.8784 0.0000 0.9845
Nb ×2 at 0.7077 0.0000 0.2898
V ×2 at 0.9105 0.5000 0.3310
V ×2 at 0.6093 0.0000 0.6893
V ×2 at 0.7960 0.5000 0.6900
O ×2 at 0.6434 0.5000 0.6931
O ×2 at 0.7455 0.5000 0.3539
O ×2 at 0.8758 0.5000 0.9943
O ×2 at 0.9493 0.5000 0.6291
O ×2 at 0.5742 0.0000 0.3629
O ×2 at 0.6557 0.0000 0.0103
O ×2 at 0.7789 0.0000 0.6754
O ×2 at 0.8780 0.0000 0.2864
Volume 153.6 Å³ per formula unit, formation energy -2.605 eV/atom